Crystal structure (calculated, ±0.03 eV/atom)

Mg6SnVO8
Space group Amm2 (No. 38), 32 atoms in the conventional cell
Cell: a = 4.129 Å, b = 4.130 Å, c = 21.393 Å
Mg ×2 at 0.0000 0.0000 0.4291; neighbours 6 O at 2.06–2.17 Å
Mg ×2 at 0.5000 0.5000 0.4277; neighbours 6 O at 2.06–2.14 Å
Mg ×2 at 0.0000 0.5000 0.3290; neighbours 6 O at 2.06–2.20 Å
Mg ×2 at 0.0000 0.5000 0.5250; neighbours 5 O at 2.07–2.09 Å
Mg ×2 at 0.5000 0.0000 0.3292; neighbours 6 O at 2.06–2.21 Å
Mg ×2 at 0.5000 0.0000 0.5275; neighbours 5 O at 2.06–2.13 Å
V ×2 at 0.0000 0.0000 0.2315; neighbours 5 O at 2.06 Å
Sn ×2 at 0.5000 0.0000 0.6824; neighbours 4 O at 2.27 Å
O ×2 at 0.0000 0.0000 0.3276; neighbours 1 V at 2.06 Å, 5 Mg at 2.06–2.17 Å
O ×2 at 0.0000 0.0000 0.5275; neighbours 5 Mg at 2.06–2.10 Å
O ×2 at 0.5000 0.5000 0.3305; neighbours 5 Mg at 2.06–2.08 Å
O ×2 at 0.5000 0.5000 0.5276; neighbours 5 Mg at 2.06–2.14 Å
O ×2 at 0.0000 0.5000 0.2260; neighbours 2 V at 2.07 Å, 1 Mg at 2.20 Å, 2 Sn at 2.27 Å
O ×2 at 0.0000 0.5000 0.4275; neighbours 6 Mg at 2.06–2.11 Å
O ×2 at 0.5000 0.0000 0.2260; neighbours 2 V at 2.07 Å, 1 Mg at 2.21 Å, 2 Sn at 2.27 Å
O ×2 at 0.5000 0.0000 0.4277; neighbours 6 Mg at 2.06–2.13 Å
Volume 182.4 Å³ per formula unit, formation energy -2.633 eV/atom